# Crystal structures (computed, from a machine-learned potential, ±5 kJ/mol per atom)

NaCeMnWO6
Space group F-43m (No. 216), 40 atoms in the conventional cell
Cell: a = 7.908 Å
Na ×4; neighbours 12 O at 2.80 Å
Ce ×4; neighbours 12 O at 2.80 Å
Mn ×4; neighbours 6 O at 2.06 Å
W ×4; neighbours 6 O at 1.90 Å
O ×24; neighbours 1 W at 1.90 Å, 1 Mn at 2.06 Å, 2 Na at 2.80 Å, 2 Ce at 2.80 Å
Volume 123.6 Å³ per formula unit, formation energy -2466 kJ/mol
Same arrangement of atoms: KCaEuWO6, CaFeSnNbO6, CaEuCrZrO6, KLaInSbO6

CeMn7Ni5
Space group Cm (No. 8), 26 atoms in the conventional cell
Cell: a = 9.706 Å, b = 8.538 Å, c = 4.799 Å, β = 117.88 °
Ce ×2; neighbours 6 Ni at 3.00–3.07 Å, 14 Mn at 3.11–3.30 Å, 2 Ce at 4.80 Å
Mn ×4; neighbours 5 Mn at 2.39–2.53 Å, 5 Ni at 2.43–2.63 Å, 2 Ce at 3.19–3.27 Å
Mn ×4; neighbours 5 Mn at 2.39–2.44 Å, 5 Ni at 2.44–2.70 Å, 2 Ce at 3.26–3.30 Å
Mn ×2; neighbours 6 Mn at 2.42–2.90 Å, 4 Ni at 2.57–2.60 Å, 2 Ce at 3.19 Å
Mn ×4; neighbours 5 Mn at 2.42–2.90 Å, 5 Ni at 2.58–2.79 Å, 2 Ce at 3.11–3.16 Å
Ni ×2; neighbours 3 Ni at 2.52–2.84 Å, 8 Mn at 2.57–2.66 Å, 1 Ce at 3.07 Å
Ni ×2; neighbours 7 Ni at 2.52–2.99 Å, 6 Mn at 2.57–2.60 Å, 1 Ce at 3.00 Å
Ni ×4; neighbours 5 Ni at 2.47–2.99 Å, 7 Mn at 2.55–2.70 Å, 1 Ce at 3.04 Å
Ni ×2; neighbours 6 Mn at 2.43–2.79 Å, 4 Ni at 2.62–2.67 Å, 2 Ce at 3.04–3.07 Å
Volume 175.7 Å³ per formula unit, formation energy -16 kJ/mol

CeMnNi4
Space group F-43m (No. 216), 24 atoms in the conventional cell
Cell: a = 6.952 Å
Ce ×4; neighbours 12 Ni at 2.88 Å, 4 Mn at 3.01 Å, 12 Ce at 4.92 Å
Mn ×4; neighbours 12 Ni at 2.88 Å, 4 Ce at 3.01 Å
Ni ×16; neighbours 6 Ni at 2.43–2.48 Å, 3 Mn at 2.88 Å, 3 Ce at 2.88 Å
Volume 84.0 Å³ per formula unit, formation energy -198 kJ/mol
Same arrangement of atoms: CeYNi4

* * *

# Crystal structure (±1.2 kcal/mol per atom)

Ce2Mn5Ni5
Space group Pmmm (No. 47), 12 atoms in the conventional cell
Cell: a = 4.022 Å, b = 5.190 Å, c = 8.990 Å
Ce ×1 at 0.0000 0.0000 0.5000; neighbours 6 Mn at 2.93–2.99 Å, 12 Ni at 3.28 Å, 2 Ce at 4.02 Å
Ce ×1 at 0.0000 0.5000 0.0000; neighbours 10 Mn at 3.00–3.28 Å, 8 Ni at 3.28 Å, 2 Ce at 4.02 Å
Mn ×2 at 0.0000 0.0000 0.8256; neighbours 4 Ni at 2.50 Å, 5 Mn at 2.55–3.14 Å, 3 Ce at 2.93–3.03 Å
Mn ×2 at 0.0000 0.5000 0.3340; neighbours 6 Ni at 2.50 Å, 3 Mn at 2.97–2.98 Å, 3 Ce at 2.99 Å
Mn ×1 at 0.5000 0.0000 0.0000; neighbours 4 Mn at 2.55 Å, 4 Ni at 2.60 Å, 4 Ce at 3.28 Å
Ni ×1 at 0.5000 0.5000 0.5000; neighbours 4 Mn at 2.50 Å, 4 Ni at 2.59 Å, 4 Ce at 3.28 Å
Ni ×4 at 0.5000 0.2526 0.7497; neighbours 5 Mn at 2.50–2.60 Å, 3 Ni at 2.57–2.62 Å, 4 Ce at 3.28 Å
Volume 187.7 Å³ per formula unit, formation energy -51 kcal/mol